Lowest-energy products of mixtures of solids, 0 K (calculated)

NiSe + ZnSe: no products of lower energy found
WF6 + Ru: no products of lower energy found
NdI3 + DyI3: no products of lower energy found
La2Se3 + Dy2Se3: no products of lower energy found
3 Hg2Br2 + 2 IrBr3 = 2 Ir + 6 HgBr2   -28 ± 9 kcal/mol
Np2O5 + CeO2: no products of lower energy found
MgI2 + TlI: no products of lower energy found
MgO + Co: no products of lower energy found

---

Polymorphs of NiV2Se4 (±1.1 kcal/mol)

A) C2/m, 119.7 Å³ per formula unit, energy above the lowest 0.0 kcal/mol
   V: 6 Se at 2.43–2.65 Å
   Ni: 6 Se at 2.45–2.50 Å
   Se: 2 Ni at 2.50 Å, 3 V at 2.57–2.65 Å
   Se: 3 V at 2.43 Å, 1 Ni at 2.45 Å
B) P-3m1, 122.8 Å³ per formula unit, energy above the lowest 14.6 kcal/mol
   V: 6 Se at 2.50–2.54 Å
   Ni: 6 Se at 2.46 Å
   Se: 3 Ni at 2.46 Å, 3 V at 2.54 Å
   Se: 3 V at 2.50 Å

---

Lowest-energy products of mixtures of solids, 0 K

NiSe + PdSe: no products of lower energy found

In2S3 + Tm2S3: no products of lower energy found

LuCl3 + 3 Na -> Lu + 3 NaCl
Formation energies (kcal/mol): LuCl3 -227.8; Na 0.0; Lu 0.0; NaCl -98.7.
ΔE = 1×(0.0) + 3×(-98.7) − 1×(-227.8) − 3×(0.0) ≈ -68 ± 3 kcal/mol

SnCl2 + Ru: no products of lower energy found

3 Hg2Br2 + 2 Ac -> 6 Hg + 2 AcBr3
Formation energies (kcal/mol): Hg2Br2 -45.54; Ac 0.00; Hg 0.00; AcBr3 -219.99.
ΔE = 6×(0.00) + 2×(-219.99) − 3×(-45.54) − 2×(0.00) ≈ -303 ± 6 kcal/mol

CeS2 + Dy2S3: no products of lower energy found

Tb2Te3 + Rb2Te: no products of lower energy found

ZrF4 + TlF -> TlZrF5
Formation energies (kcal/mol): ZrF4 -459; TlF -78; TlZrF5 -548.
ΔE = 1×(-548) − 1×(-459) − 1×(-78) = -11 ± 1.2 kcal/mol

ZnI2 + Ba -> Zn + BaI2
Formation energies (kcal/mol): ZnI2 -52; Ba 0; Zn 0; BaI2 -146.
ΔE = 1×(0) + 1×(-146) − 1×(-52) − 1×(0) = -94 ± 1.8 kcal/mol

PdCl2 + HgCl2: no products of lower energy found